Crystal structures (calculated, machine-learned potential, ±5 kJ/mol per atom)

KNiGa2H4P3O14
Space group C2/c (No. 15), 100 atoms in the conventional cell
Cell: a = 13.180 Å, b = 10.079 Å, c = 8.810 Å, β = 107.57 °
K ×4 at 0.5000 0.8639 0.7500; neighbours 10 O at 2.84–3.44 Å
Ga ×8 at 0.1722 0.9247 0.5683; neighbours 5 O at 1.83–2.00 Å
Ni ×4 at 0.5000 0.2256 0.7500; neighbours 6 O at 1.99–2.12 Å
P ×4 at 0.5000 0.4987 0.7500; neighbours 4 O at 1.53 Å
P ×8 at 0.7095 0.1260 0.6807; neighbours 4 O at 1.51–1.55 Å
H ×8 at 0.6395 0.2755 0.0472; neighbours 1 O at 0.98 Å
H ×8 at 0.6427 0.1270 0.9982; neighbours 1 O at 0.97 Å
O ×8 at 0.5581 0.4082 0.3848; neighbours 1 P at 1.53 Å, 1 Ga at 1.85 Å, 1 K at 2.99 Å
O ×8 at 0.5990 0.1003 0.6914; neighbours 1 P at 1.51 Å, 1 Ni at 1.99 Å, 1 K at 2.84 Å
O ×8 at 0.5733 0.4004 0.6996; neighbours 1 P at 1.54 Å, 1 Ga at 2.00 Å, 1 Ni at 2.12 Å
O ×8 at 0.5957 0.2032 0.9881; neighbours 2 H at 0.97 Å, 1 Ni at 2.11 Å, 1 K at 3.02 Å
O ×8 at 0.2046 0.0897 0.6610; neighbours 1 P at 1.55 Å, 1 Ga at 1.85 Å
O ×8 at 0.2762 0.9580 0.4568; neighbours 1 P at 1.54 Å, 1 Ga at 1.94 Å, 1 K at 3.42 Å
O ×8 at 0.2373 0.7713 0.6588; neighbours 1 P at 1.54 Å, 1 Ga at 1.83 Å, 1 K at 3.44 Å
Volume 278.9 Å³ per formula unit, formation energy −5104 kJ/mol

LiGaH4
Space group Cmcm (No. 63), 24 atoms in the conventional cell
Cell: a = 6.385 Å, b = 6.823 Å, c = 6.031 Å
Li ×4 at 0.5000 0.9217 0.7500; neighbours 6 H at 1.91–2.15 Å
Ga ×4 at 0.5000 0.3279 0.7500; neighbours 4 H at 1.57–1.60 Å
H ×8 at 0.5000 0.1793 0.5448; neighbours 1 Ga at 1.60 Å, 2 Li at 1.91–2.15 Å
H ×8 at 0.7981 0.9599 0.7500; neighbours 1 Ga at 1.57 Å, 1 Li at 1.92 Å
Volume 65.7 Å³ per formula unit, formation energy −73 kJ/mol

LiGaH8N4
Space group P2_1/c (No. 14), 56 atoms in the conventional cell
Cell: a = 5.774 Å, b = 12.205 Å, c = 8.630 Å, β = 128.31 °
Li ×4 at 0.1500 0.1782 0.5126; neighbours 4 N at 2.08–2.11 Å
Ga ×4 at 0.6681 0.1627 0.0311; neighbours 4 N at 1.92 Å
H ×4 at 0.4389 0.1710 0.1905; neighbours 1 N at 1.02 Å
H ×4 at 0.2249 0.0994 0.9913; neighbours 1 N at 1.02 Å
H ×4 at 0.9339 0.0144 0.2868; neighbours 1 N at 1.02 Å
H ×4 at 0.1504 0.0658 0.2473; neighbours 1 N at 1.02 Å
H ×4 at 0.6811 0.3655 0.0002; neighbours 1 N at 1.02 Å
H ×4 at 0.9811 0.3194 0.2019; neighbours 1 N at 1.02 Å
H ×4 at 0.4835 0.0231 0.7709; neighbours 1 N at 1.02 Å
H ×4 at 0.6664 0.1165 0.7553; neighbours 1 N at 1.02 Å
N ×4 at 0.3479 0.1690 0.0450; neighbours 2 H at 1.02 Å, 1 Ga at 1.93 Å, 1 Li at 2.11 Å
N ×4 at 0.9942 0.0864 0.2618; neighbours 2 H at 1.02 Å, 1 Ga at 1.93 Å, 1 Li at 2.08 Å
N ×4 at 0.8318 0.3041 0.0544; neighbours 2 H at 1.02 Å, 1 Ga at 1.92 Å, 1 Li at 2.09 Å
N ×4 at 0.5127 0.1055 0.7760; neighbours 2 H at 1.02 Å, 1 Ga at 1.92 Å, 1 Li at 2.11 Å
Volume 119.3 Å³ per formula unit, formation energy −582 kJ/mol